## Crystal structures (calculated, machine-learned potential, ±5 kJ/mol per atom)

Gd2Te4O11
Space group C2/c (No. 15), 68 atoms in the conventional cell
Cell: a = 12.429 Å, b = 5.137 Å, c = 16.047 Å, β = 106.16 °
Gd ×8 at 0.6184 0.2458 0.0370
Te ×8 at 0.1288 0.7211 0.3724
Te ×8 at 0.6208 0.7751 0.2011
O ×8 at 0.7510 0.4376 0.3713
O ×8 at 0.2079 0.4592 0.4451
O ×8 at 0.0703 0.8862 0.4537
O ×8 at 0.9752 0.4116 0.4022
O ×8 at 0.8511 0.9435 0.3296
O ×4 at 0.0000 0.1440 0.2500
Volume 246.0 Å³ per formula unit, formation energy -3363 kJ/mol

Yb4Au5Ge3
Space group Cm (No. 8), 24 atoms in the conventional cell
Cell: a = 10.489 Å, b = 4.464 Å, c = 10.539 Å, β = 95.98 °
Yb ×2 at 0.8189 0.5000 0.6870
Yb ×2 at 0.8089 0.0000 0.1828
Yb ×2 at 0.6095 0.0000 0.9013
Yb ×2 at 0.6041 0.5000 0.3959
Ge ×2 at 0.8223 0.0000 0.4865
Ge ×2 at 0.5176 0.5000 0.6701
Ge ×2 at 0.5121 0.0000 0.1867
Au ×2 at 0.8157 0.5000 0.9878
Au ×2 at 0.6147 0.0000 0.6060
Au ×2 at 0.5955 0.5000 0.1108
Au ×2 at 0.9063 0.0000 0.8764
Au ×2 at 0.8930 0.5000 0.3898
Volume 245.4 Å³ per formula unit, formation energy -837 kJ/mol

TmPdIn
Space group P-62m (No. 189), 9 atoms in the conventional cell
Cell: a = 7.607 Å, c = 3.694 Å
Tm ×3 at 0.4042 0.4042 0.5000
In ×3 at 0.7368 0.7368 0.0000
Pd ×1 at 0.0000 0.0000 0.5000
Pd ×2 at 0.6667 0.3333 0.0000
Volume 61.7 Å³ per formula unit, formation energy -272 kJ/mol

---

## Crystal structures (±0.05 eV per atom)

Pr5Ir3
Space group P4/ncc (No. 130), 32 atoms in the conventional cell, origin choice 2
Cell: a = 11.160 Å, c = 6.450 Å
Pr ×16 at 0.3399 0.0411 0.3819
Pr ×4 at 0.2500 0.7500 0.5000
Ir ×8 at 0.4037 0.5963 0.2500
Ir ×4 at 0.2500 0.2500 0.1224
Volume 200.8 Å³ per formula unit, formation energy -4.97 eV per formula unit
Same arrangement of atoms: Nd5Ir3

---

OsSi3
Space group R3m (No. 160), 12 atoms in the conventional cell
Cell: a = 4.137 Å, c = 11.598 Å
Si ×3 at 0.0000 0.0000 0.3108
Si ×3 at 0.6667 0.3333 0.0670
Si ×3 at 0.3333 0.6667 0.1859
Os ×3 at 0.6667 0.3333 0.2708
Volume 57.3 Å³ per formula unit, formation energy 0.33 eV per formula unit

---

Ru2ZnSi
Space group Imm2 (No. 44), 8 atoms in the conventional cell
Cell: a = 2.851 Å, b = 7.619 Å, c = 4.911 Å
Zn ×2 at 0.5000 0.5000 0.1907
Si ×2 at 0.0000 0.5000 0.6550
Ru ×4 at 0.0000 0.7678 0.3271
Volume 53.3 Å³ per formula unit, formation energy -0.89 eV per formula unit

---

ZnVO3
Space group P1 (No. 1), 5 atoms in the conventional cell
Cell: a = 3.771 Å, b = 3.773 Å, c = 4.486 Å, α = 91.08 °, β = 90.31 °, γ = 90.02 °
V ×1 at 0.5003 0.5012 0.5386
Zn ×1 at 0.9980 0.9931 0.2560
O ×1 at 0.9997 0.4971 0.4030
O ×1 at 0.4991 0.9990 0.4037
O ×1 at 0.5029 0.5096 0.8987
Volume 63.8 Å³ per formula unit, formation energy -10.26 eV per formula unit